Crystal structure (calculated, from a machine-learned potential, ±3 kJ/mol per atom)

Ca8Mn6Ti2O21
Space group P1 (No. 1), 148 atoms in the conventional cell
Cell: a = 10.830 Å, b = 10.842 Å, c = 15.172 Å, α = 89.90 °, β = 89.46 °, γ = 89.04 °
Ca: neighbours 7 to 11 O at 2.24–3.12 Å
Ti: neighbours 4 to 6 O at 1.75–2.78 Å
Mn: neighbours 4 to 6 O at 1.82–2.40 Å
O: neighbours 0 to 2 Mn at 1.82–2.40 Å, 2 to 4 Ca at 2.24–3.12 Å, 0 to 2 Ti at 1.75–2.78 Å
Volume 445.3 Å³ per formula unit, formation energy -9911 kJ/mol